# Crystal structures (computed, machine-learned potential, ±1.2 kcal/mol per atom)

Na4Hf2Si3O12
Space group R-3c (No. 167), 126 atoms in the conventional cell
Cell: a = 9.159 Å, c = 21.895 Å
Na ×18 at 0.9664 0.6667 0.9167
Na ×6 at 0.6667 0.3333 0.8333
Hf ×12 at 0.6667 0.3333 0.6873
Si ×18 at 0.6307 0.6667 0.9167
O ×36 at 0.8674 0.3476 0.6432
O ×36 at 0.6847 0.1674 0.7497
Volume 265.1 Å³ per formula unit, formation energy -1512 kcal/mol

CaH2C2O4
Space group P4_12_12 (No. 92), 36 atoms in the conventional cell
Cell: a = 6.794 Å, c = 9.041 Å
Ca ×4 at 0.2887 0.2887 0.5000
H ×8 at 0.3840 0.8292 0.3175
C ×8 at 0.8164 0.7008 0.3246
O ×8 at 0.1247 0.2177 0.2106
O ×8 at 0.7209 0.0569 0.0086
Volume 104.3 Å³ per formula unit, formation energy -340 kcal/mol